Lowest-energy products of mixtures of solids, 0 K (computed, machine-learned potential)

PBr5 + WBr4 = PBr3 + WBr6   -3 ± 1.8 kcal/mol
CaI2 + ZnI2: no products of lower energy found
TaCl5 + MoCl6: no products of lower energy found
SiO2 + Tl: no products of lower energy found
Er2S3 + La2S3 = 2 LaErS3   -8 ± 5 kcal/mol
PtS2 + TcS2: no products of lower energy found

---

ThBr4 + MnBr2: no products of lower energy found

2 HBr + 2 Rb = H2 + 2 RbBr
Formation energies (kJ/mol): HBr -56; Rb 0; H2 0; RbBr -389.
ΔE = 1×(0) + 2×(-389) − 2×(-56) − 2×(0) = -666 ± 30 kJ/mol

2 IrI3 + 3 Co = 2 Ir + 3 CoI2
Formation energies (kJ/mol): IrI3 -69; Co 0; Ir 0; CoI2 -87.
ΔE = 2×(0) + 3×(-87) − 2×(-69) − 3×(0) = -123 ± 20 kJ/mol

Al2S3 + W: no products of lower energy found

P2O5 + 3 La2O3 = 2 La3PO7
Formation energies (kJ/mol): P2O5 -1522; La2O3 -1792; La3PO7 -3785.
ΔE = 2×(-3785) − 1×(-1522) − 3×(-1792) = -672 ± 40 kJ/mol

SbI3 + BaI2: no products of lower energy found

---

CrN + La = Cr + LaN
Formation energies (kJ/mol): CrN −117; La 0; Cr 0; LaN −272.
ΔE = 1×(0) + 1×(−272) − 1×(−117) − 1×(0) = −155 ± 20 kJ/mol

CdF2 + BiF3: no products of lower energy found

RuBr3 + CuBr2: no products of lower energy found